Lowest-energy products of mixtures of solids, 0 K (calculated)

BeTe + 2 Rb -> Be + Rb2Te   −232 ± 15 kJ/mol
5 PbO + 2 Nb -> 5 Pb + Nb2O5   −832 ± 20 kJ/mol


BeTe + Y2Te3: no products of lower energy found
Ac2S3 + 3 Pu = 2 Ac + 3 PuS   -42 ± 70 kJ/mol
6 Rb2S + 6 ReS2 = 5 RbS + Rb2Re3S6 + Rb5Re3S7   -290 ± 80 kJ/mol
CO2 + U = C + UO2   -663 ± 8 kJ/mol


Polymorphs of BeTi3 (±7 meV/atom)

1) I4/mmm, 60.4 Å³ per formula unit, energy above the lowest 10 meV/atom
   Ti: 12 Ti at 2.72–3.85 Å, 4 Be at 2.80 Å
   Ti: 4 Be at 2.72 Å, 12 Ti at 2.80–3.85 Å
   Be: 12 Ti at 2.72–2.80 Å
2) P6_3/mmc, 60.6 Å³ per formula unit, energy above the lowest 0 meV/atom
   Ti: 12 Ti at 2.68–3.87 Å, 4 Be at 2.72–2.80 Å
   Be: 12 Ti at 2.72–2.80 Å


Polymorphs of Be12Ti (±8 kJ/mol)

a) I4/mmm, 111.1 Å³ per formula unit, energy above the lowest 0.0 kJ/mol
   Ti: 20 Be at 2.57–2.79 Å
   Be: 10 Be at 2.08–2.23 Å, 2 Ti at 2.79 Å
   Be: 9 Be at 2.18–2.34 Å, 1 Ti at 2.57 Å
   Be: 10 Be at 2.12–2.34 Å, 2 Ti at 2.62 Å

b) P6/mmm, 113.5 Å³ per formula unit, energy above the lowest 100.2 kJ/mol
   Ti: 20 Be at 2.44–2.75 Å
   Be: 6 Be at 2.14 Å, 3 Ti at 2.44 Å
   Be: 6 Be at 2.26 Å
   Be: 7 Be at 2.25 Å, 1 Ti at 2.53 Å
   Be: 10 Be at 2.12–2.26 Å, 2 Ti at 2.75 Å


Crystal structure (±1.2 kcal/mol per atom)

### Be12Ti
Space group P6/mmm (No. 191), 13 atoms in the conventional cell
Cell: a = 4.233 Å, c = 7.315 Å
Ti ×1 at 0.0000 0.0000 0.0000; neighbours 20 Be at 2.44–2.75 Å
Be ×2 at 0.6667 0.3333 0.0000; neighbours 6 Be at 2.14 Å, 3 Ti at 2.44 Å
Be ×2 at 0.6667 0.3333 0.5000; neighbours 6 Be at 2.26 Å
Be ×2 at 0.0000 0.0000 0.3461; neighbours 7 Be at 2.25 Å, 1 Ti at 2.53 Å
Be ×6 at 0.0000 0.5000 0.2402; neighbours 10 Be at 2.12–2.26 Å, 2 Ti at 2.75 Å
Volume 113.5 Å³ per formula unit, formation energy -19 kcal/mol


Crystal structure (±3 kJ/mol per atom)

Tl2Be2NiO6F8
Space group P2_1/c (No. 14), 38 atoms in the conventional cell
Cell: a = 5.779 Å, b = 9.442 Å, c = 10.878 Å, β = 121.05 °
Be ×4 at 0.7532 0.8404 0.0078; neighbours 4 F at 1.52–1.57 Å
Tl ×4 at 0.5692 0.1087 0.8068; neighbours 2 O at 1.99–3.12 Å, 5 F at 2.16–2.86 Å
Ni ×2 at 0.5000 0.0000 0.5000; neighbours 4 O at 1.78–2.20 Å
O ×4 at 0.6262 0.9914 0.3812; neighbours 1 Ni at 1.78 Å, 1 Tl at 1.99 Å
O ×4 at 0.1069 0.5966 0.8501; neighbours 1 O at 1.20 Å, 1 Ni at 2.20 Å, 1 Tl at 3.12 Å
O ×4 at 0.0859 0.7775 0.3578; neighbours 1 O at 1.20 Å
F ×4 at 0.5915 0.8092 0.8479; neighbours 1 Be at 1.52 Å, 2 Tl at 2.38–2.86 Å
F ×4 at 0.7683 0.0049 0.0208; neighbours 1 Be at 1.56 Å, 1 Tl at 2.22 Å
F ×4 at 0.0468 0.7175 0.5884; neighbours 1 Be at 1.55 Å, 1 Tl at 2.16 Å
F ×4 at 0.6099 0.7808 0.0870; neighbours 1 Be at 1.57 Å, 1 Tl at 2.18 Å
Volume 254.3 Å³ per formula unit, formation energy −3074 kJ/mol